# Relaxed crystal structure (calculated, ±0.05 eV/atom)

### Zr2Mo3Co
Space group P6_3/mmc (No. 194), 12 atoms in the conventional cell
Cell: a = 5.197 Å, c = 8.739 Å
Zr ×4; neighbours 3 Co at 3.05 Å, 9 Mo at 3.09 Å, 4 Zr at 3.18–3.33 Å
Co ×2; neighbours 6 Mo at 2.66 Å, 6 Zr at 3.05 Å
Mo ×6; neighbours 4 Mo at 2.57–2.62 Å, 2 Co at 2.66 Å, 6 Zr at 3.09 Å
Volume 102.2 Å³ per formula unit, formation energy -0.135 eV/atom

---

# Relaxed crystal structures (±1.2 kcal/mol per atom)

Zr2Mo3Co
Space group R-3m (No. 166), 18 atoms in the conventional cell
Cell: a = 5.193 Å, c = 13.142 Å
Zr ×6 at 0.3333 0.6667 0.5400; neighbours 3 Co at 3.04 Å, 9 Mo at 3.08–3.10 Å, 4 Zr at 3.18–3.33 Å
Co ×3 at 0.0000 0.0000 0.5000; neighbours 6 Mo at 2.65 Å, 6 Zr at 3.04 Å
Mo ×9 at 0.1667 0.8333 0.3333; neighbours 4 Mo at 2.60 Å, 2 Co at 2.65 Å, 6 Zr at 3.08–3.10 Å
Volume 102.3 Å³ per formula unit, formation energy −17 kcal/mol
Same arrangement of atoms: Dy2Fe3Ni, Zr2MnFe3, U2MnAl3, Y2Fe3Al

---

Co2N
Space group Pnnm (No. 58), 6 atoms in the conventional cell
Cell: a = 4.314 Å, b = 4.555 Å, c = 2.826 Å
Co ×4 at 0.7278 0.3216 0.0000; neighbours 3 N at 1.88–1.90 Å, 1 Co at 2.55 Å
N ×2 at 0.0000 0.0000 0.0000; neighbours 6 Co at 1.88–1.90 Å
Volume 27.8 Å³ per formula unit, formation energy 5 kcal/mol

---

CoN
Space group F-43m (No. 216), 8 atoms in the conventional cell
Cell: a = 4.257 Å
Co ×4 at 0.5000 0.0000 0.0000; neighbours 4 N at 1.84 Å
N ×4 at 0.2500 0.2500 0.2500; neighbours 4 Co at 1.84 Å
Volume 19.3 Å³ per formula unit, formation energy 10 kcal/mol
Same arrangement of atoms: MgSe, CuF, SiC, YN